Polymorphs of Li7Sb2S2 (computed, from a machine-learned potential, ±1.7 kcal/mol)

a) P-1, 213.6 Å³ per formula unit, energy above the lowest 5.6 kcal/mol; a = 5.643 Å, b = 8.763 Å, c = 9.775 Å, α = 67.2 °, β = 77.1 °, γ = 75.6 °
   Li: 1 to 3 S at 2.31–2.48 Å, 1 to 3 Sb at 2.75–3.20 Å
   Sb: 4 to 8 Li at 2.75–3.20 Å, 1 to 2 Sb at 2.86 Å
   S: 7 Li at 2.31–2.48 Å

b) Pnma, 208.4 Å³ per formula unit, energy above the lowest 12.4 kcal/mol; a = 13.016 Å, b = 8.631 Å, c = 7.419 Å
   Li: 2 S at 2.37–2.50 Å, 2 Sb at 2.68–3.02 Å
   Sb: 1 Sb at 2.76 Å, 7 Li at 2.68–3.02 Å
   S: 7 Li at 2.37–2.50 Å

c) P-1, 208.3 Å³ per formula unit, energy above the lowest 0.0 kcal/mol; a = 5.640 Å, b = 8.695 Å, c = 8.735 Å, α = 78.2 °, β = 84.0 °, γ = 86.2 °
   Li: 1 to 3 S at 2.34–2.45 Å, 1 to 3 Sb at 2.70–3.30 Å
   Sb: 5 to 8 Li at 2.70–3.30 Å, 1 to 2 Sb at 2.91 Å
   S: 7 Li at 2.34–2.45 Å

Polymorphs of Li7SbO6 (±2 kcal/mol)

1) R3, 126.6 Å³ per formula unit, energy above the lowest 5.9 kcal/mol; a = 5.513 Å, c = 14.428 Å
   Li: 4 to 6 O at 1.84–2.39 Å
   Sb: 6 O at 1.98–2.01 Å
   O: 5 Li at 1.84–2.39 Å, 1 Sb at 1.98–2.01 Å
2) P1, 123.9 Å³ per formula unit, energy above the lowest 0.0 kcal/mol; a = 5.306 Å, b = 5.377 Å, c = 5.780 Å, α = 63.5 °, β = 64.3 °, γ = 60.9 °
   Li: 4 to 6 O at 1.82–2.42 Å
   Sb: 6 O at 1.97–2.02 Å
   O: 5 to 6 Li at 1.82–2.42 Å, 1 Sb at 1.97–2.02 Å

Polymorphs of Li7V4O11F (±7 meV/atom)

1) P1, 200.7 Å³ per formula unit, energy above the lowest 23 meV/atom; a = 4.959 Å, b = 5.018 Å, c = 8.440 Å, α = 77.7 °, β = 87.1 °, γ = 78.0 °
   Li: 5 to 6 O at 1.94–2.40 Å, 0 to 1 F at 1.89–1.98 Å
   V: 5 to 6 O at 1.73–2.11 Å, 0 to 2 V at 2.85–2.87 Å, 0 to 1 F at 2.10–2.13 Å
   O: 2 V at 1.73–2.11 Å, 3 to 4 Li at 1.94–2.40 Å
   F: 2 Li at 1.89–1.98 Å, 2 V at 2.10–2.13 Å
2) P1, 201.2 Å³ per formula unit, energy above the lowest 0 meV/atom; a = 4.874 Å, b = 4.982 Å, c = 9.715 Å, α = 84.0 °, β = 77.6 °, γ = 60.8 °
   Li: 5 to 6 O at 1.96–2.29 Å, 0 to 1 F at 1.95–2.18 Å
   V: 5 to 6 O at 1.68–2.18 Å, 0 to 1 F at 2.11–2.20 Å, 1 V at 2.55–2.70 Å
   O: 2 V at 1.68–2.18 Å, 3 to 4 Li at 1.96–2.29 Å
   F: 3 Li at 1.95–2.18 Å, 2 V at 2.11–2.20 Å